## Crystal structures (calculated, from a machine-learned potential, ±5 kJ/mol per atom)

Mg2Ir2O5
Space group P2/m (No. 10), 9 atoms in the conventional cell
Cell: a = 3.614 Å, b = 3.427 Å, c = 8.758 Å, β = 90.22 °
Mg ×2 at 0.0019 0.0000 0.7317; neighbours 4 O at 1.94–1.99 Å
Ir ×1 at 0.5000 0.5000 0.5000; neighbours 8 O at 2.09–2.13 Å
Ir ×1 at 0.0000 0.5000 0.0000; neighbours 2 O at 1.81 Å
O ×2 at 0.0012 0.5000 0.6286; neighbours 2 Mg at 1.94 Å, 2 Ir at 2.13 Å
O ×1 at 0.5000 0.5000 0.0000; neighbours 2 Ir at 1.81 Å
O ×2 at 0.5011 0.0000 0.6371; neighbours 2 Mg at 1.99 Å, 2 Ir at 2.09 Å
Volume 108.5 Å³ per formula unit, formation energy -1047 kJ/mol

---

BaLaCl5
Space group P-1 (No. 2), 56 atoms in the conventional cell
Cell: a = 9.126 Å, b = 9.434 Å, c = 18.684 Å, α = 91.36 °, β = 90.00 °, γ = 90.21 °
Ba ×2 at 0.8536 0.0172 0.3549; neighbours 9 Cl at 3.09–3.45 Å
Ba ×2 at 0.6461 0.0187 0.8552; neighbours 9 Cl at 3.09–3.45 Å
Ba ×2 at 0.8066 0.6792 0.0665; neighbours 9 Cl at 3.12–3.41 Å
Ba ×2 at 0.6932 0.6805 0.5663; neighbours 9 Cl at 3.12–3.41 Å
La ×2 at 0.3228 0.8295 0.3851; neighbours 6 Cl at 2.73–2.92 Å
La ×2 at 0.1748 0.8303 0.8850; neighbours 6 Cl at 2.73–2.92 Å
La ×2 at 0.3795 0.4875 0.2054; neighbours 8 Cl at 2.79–3.04 Å
La ×2 at 0.8797 0.5112 0.2947; neighbours 8 Cl at 2.79–3.05 Å
Cl ×2 at 0.5310 0.0397 0.4075; neighbours 1 La at 2.77 Å, 2 Ba at 3.11–3.37 Å
Cl ×2 at 0.1349 0.9123 0.2791; neighbours 1 La at 2.75 Å, 2 Ba at 3.09–3.28 Å
Cl ×2 at 0.1571 0.0210 0.4618; neighbours 1 La at 2.74 Å, 3 Ba at 3.18–3.45 Å
Cl ×2 at 0.9692 0.0414 0.9075; neighbours 1 La at 2.77 Å, 2 Ba at 3.11–3.36 Å
Cl ×2 at 0.3635 0.9143 0.7793; neighbours 1 La at 2.75 Å, 2 Ba at 3.09–3.27 Å
Cl ×2 at 0.3429 0.0210 0.9618; neighbours 1 La at 2.74 Å, 3 Ba at 3.20–3.45 Å
Cl ×2 at 0.4485 0.6714 0.0890; neighbours 1 La at 2.88 Å, 2 Ba at 3.20–3.30 Å
Cl ×2 at 0.4666 0.7664 0.2591; neighbours 2 La at 2.75–2.90 Å, 1 Ba at 3.15 Å
Cl ×2 at 0.8154 0.7662 0.2288; neighbours 1 La at 2.79 Å, 2 Ba at 3.12–3.32 Å
Cl ×2 at 0.0789 0.5430 0.1690; neighbours 2 La at 2.88–2.99 Å, 1 Ba at 3.41 Å
Cl ×2 at 0.8465 0.7067 0.4121; neighbours 1 La at 2.85 Å, 2 Ba at 3.14–3.22 Å
Cl ×2 at 0.0531 0.6734 0.5889; neighbours 1 La at 2.88 Å, 2 Ba at 3.19–3.31 Å
Cl ×2 at 0.3927 0.6415 0.4882; neighbours 1 La at 2.73 Å, 2 Ba at 3.12–3.27 Å
Cl ×2 at 0.0312 0.7665 0.7590; neighbours 2 La at 2.75–2.90 Å, 1 Ba at 3.16 Å
Cl ×2 at 0.6821 0.7685 0.7286; neighbours 1 La at 2.79 Å, 2 Ba at 3.13–3.32 Å
Cl ×2 at 0.1935 0.5605 0.3363; neighbours 3 La at 2.92–3.04 Å, 1 Ba at 3.13 Å
Cl ×2 at 0.4212 0.5414 0.6687; neighbours 2 La at 2.87–2.99 Å, 1 Ba at 3.41 Å
Cl ×2 at 0.6587 0.7077 0.9117; neighbours 1 La at 2.85 Å, 2 Ba at 3.14–3.21 Å
Cl ×2 at 0.1076 0.6416 0.9884; neighbours 1 La at 2.73 Å, 2 Ba at 3.13–3.27 Å
Cl ×2 at 0.3069 0.5636 0.8363; neighbours 3 La at 2.92–3.05 Å, 1 Ba at 3.13 Å
Volume 201.0 Å³ per formula unit, formation energy -1882 kJ/mol

---

Tb4RhInGe4
Space group C2/m (No. 12), 40 atoms in the conventional cell
Cell: a = 20.260 Å, b = 4.230 Å, c = 10.215 Å, β = 104.99 °
Tb ×4 at 0.2223 0.5000 0.8457; neighbours 6 Ge at 2.91–3.01 Å, 2 Rh at 3.33 Å, 9 Tb at 3.55–4.23 Å
Tb ×4 at 0.1284 0.5000 0.4922; neighbours 7 Ge at 2.92–3.50 Å, 3 Rh at 3.07–3.10 Å, 2 In at 3.37 Å, 6 Tb at 3.60–4.23 Å
Tb ×4 at 0.1270 0.5000 0.1394; neighbours 6 Ge at 2.95–3.08 Å, 1 Rh at 3.22 Å, 2 In at 3.35 Å, 8 Tb at 3.60–4.23 Å
Tb ×4 at 0.4586 0.0000 0.2274; neighbours 6 Ge at 2.95–3.16 Å, 4 In at 3.40–3.42 Å, 7 Tb at 3.55–4.23 Å
In ×2 at 0.0000 0.0000 0.0000; neighbours 4 Ge at 2.85–3.06 Å, 8 Tb at 3.35–3.40 Å
In ×2 at 0.0000 0.0000 0.5000; neighbours 4 Ge at 2.84–2.90 Å, 8 Tb at 3.37–3.42 Å
Ge ×4 at 0.4362 0.5000 0.7170; neighbours 1 Ge at 2.59 Å, 2 In at 2.84 Å, 6 Tb at 2.95–3.05 Å
Ge ×4 at 0.3664 0.5000 0.3088; neighbours 1 Rh at 2.54 Å, 1 Ge at 2.59 Å, 1 In at 2.90 Å, 6 Tb at 2.92–3.08 Å
Ge ×4 at 0.3576 0.5000 0.0514; neighbours 1 Ge at 2.59 Å, 7 Tb at 2.95–3.16 Å, 1 In at 3.06 Å
Ge ×4 at 0.1962 0.0000 0.3503; neighbours 3 Rh at 2.45–2.53 Å, 1 Ge at 2.59 Å, 6 Tb at 2.91–3.50 Å
Rh ×4 at 0.2594 0.5000 0.3941; neighbours 4 Ge at 2.45–2.54 Å, 6 Tb at 3.07–3.33 Å, 2 Rh at 3.12 Å
Volume 211.4 Å³ per formula unit, formation energy -920 kJ/mol

---

Li4Cr3FeO8
Space group P2/m (No. 10), 16 atoms in the conventional cell
Cell: a = 5.027 Å, b = 5.804 Å, c = 5.060 Å, β = 109.34 °
Li ×1 at 0.0000 0.0000 0.0000; neighbours 6 O at 2.10–2.13 Å
Li ×1 at 0.0000 0.5000 0.0000; neighbours 6 O at 2.10–2.13 Å
Li ×2 at 0.5000 0.2517 0.0000; neighbours 6 O at 2.12 Å
Cr ×1 at 0.5000 0.5000 0.5000; neighbours 6 O at 1.99 Å
Cr ×2 at 0.0000 0.2505 0.5000; neighbours 6 O at 1.99 Å
Fe ×1 at 0.5000 0.0000 0.5000; neighbours 6 O at 2.01 Å
O ×2 at 0.7615 0.0000 0.2714; neighbours 2 Cr at 1.99 Å, 1 Fe at 2.02 Å, 3 Li at 2.10–2.13 Å
O ×2 at 0.7575 0.5000 0.2746; neighbours 3 Cr at 1.99 Å, 3 Li at 2.12 Å
O ×4 at 0.7444 0.2530 0.7280; neighbours 2 Cr at 1.99 Å, 1 Fe at 2.01 Å, 3 Li at 2.10–2.13 Å
Volume 139.3 Å³ per formula unit, formation energy -3547 kJ/mol

---

N2S4O3F
Space group P2_1/c (No. 14), 40 atoms in the conventional cell
Cell: a = 6.105 Å, b = 11.606 Å, c = 10.005 Å, β = 113.64 °
S ×4 at 0.3303 0.1295 0.4942; neighbours 1 N at 1.61 Å, 1 S at 2.14 Å
S ×4 at 0.7048 0.2316 0.0150; neighbours 2 N at 1.56 Å
S ×4 at 0.5170 0.5836 0.1570; neighbours 1 N at 1.61 Å, 1 S at 2.14 Å
S ×4 at 0.8929 0.5752 0.7167; neighbours 3 O at 1.43–1.45 Å, 1 F at 1.58 Å
N ×4 at 0.3137 0.6822 0.1091; neighbours 2 S at 1.56–1.61 Å
N ×4 at 0.5016 0.2620 0.0672; neighbours 2 S at 1.57–1.61 Å
O ×4 at 0.7952 0.8209 0.2485; neighbours 1 S at 1.44 Å
O ×4 at 0.7318 0.4801 0.6655; neighbours 1 S at 1.43 Å
O ×4 at 0.1278 0.5470 0.8256; neighbours 1 S at 1.45 Å
F ×4 at 0.9489 0.8913 0.0804; neighbours 1 S at 1.58 Å
Volume 162.4 Å³ per formula unit, formation energy -505 kJ/mol

---

KBaSmMnO6
Space group F-43m (No. 216), 40 atoms in the conventional cell
Cell: a = 8.214 Å
K ×4 at 0.7500 0.7500 0.7500; neighbours 12 O at 2.91 Å
Ba ×4 at 0.2500 0.2500 0.2500; neighbours 12 O at 2.91 Å
Sm ×4 at 0.0000 0.5000 0.5000; neighbours 6 O at 2.24 Å
Mn ×4 at 0.5000 0.0000 0.0000; neighbours 6 O at 1.87 Å
O ×24 at 0.0000 0.5000 0.7725; neighbours 1 Mn at 1.87 Å, 1 Sm at 2.24 Å, 2 Ba at 2.91 Å, 2 K at 2.91 Å
Volume 138.6 Å³ per formula unit, formation energy -2213 kJ/mol

---

Ag2Cu2O3
Space group I4_1/amd (No. 141), 28 atoms in the conventional cell, origin choice 2
Cell: a = 5.869 Å, c = 10.637 Å
Cu ×8 at 0.7500 0.7500 0.7500; neighbours 4 O at 1.91–1.98 Å
Ag ×8 at 0.5000 0.0000 0.5000; neighbours 2 O at 2.06 Å
O ×4 at 0.0000 0.7500 0.6250; neighbours 4 Cu at 1.98 Å
O ×8 at 0.0000 0.2500 0.6145; neighbours 2 Cu at 1.91 Å, 2 Ag at 2.06 Å
Volume 91.6 Å³ per formula unit, formation energy -345 kJ/mol

---

Li4Co3Fe3Nb2O16
Space group Cm (No. 8), 56 atoms in the conventional cell
Cell: a = 10.008 Å, b = 5.788 Å, c = 9.446 Å, β = 91.28 °
Li ×2 at 0.1625 0.5000 0.9043; neighbours 4 O at 1.88–1.96 Å
Li ×2 at 0.5060 0.5000 0.9939; neighbours 4 O at 1.77–1.93 Å
Li ×2 at 0.5080 0.5000 0.4914; neighbours 4 O at 1.75–1.96 Å
Li ×2 at 0.8283 0.5000 0.3978; neighbours 4 O at 1.90–2.02 Å
Nb ×2 at 0.1642 0.5000 0.4924; neighbours 6 O at 1.90–2.09 Å
Nb ×2 at 0.8315 0.5000 0.9975; neighbours 6 O at 1.91–2.09 Å
Fe ×2 at 0.3293 0.5000 0.2196; neighbours 6 O at 1.93–2.10 Å
Fe ×4 at 0.9143 0.2570 0.7185; neighbours 6 O at 1.93–2.11 Å
Co ×4 at 0.0859 0.2551 0.2141; neighbours 6 O at 1.89–2.00 Å
Co ×2 at 0.6712 0.5000 0.7143; neighbours 6 O at 1.89–1.99 Å
O ×4 at 0.0874 0.2472 0.5958; neighbours 1 Li at 1.90 Å, 1 Nb at 1.93 Å, 1 Co at 1.99 Å, 1 Fe at 2.11 Å
O ×2 at 0.0187 0.5000 0.3299; neighbours 2 Co at 1.92 Å, 1 Li at 2.02 Å, 1 Nb at 2.09 Å
O ×2 at 0.1621 0.5000 0.1100; neighbours 2 Co at 1.90 Å, 1 Li at 1.94 Å, 1 Fe at 1.95 Å
O ×2 at 0.5063 0.5000 0.3058; neighbours 1 Li at 1.75 Å, 2 Co at 1.90 Å, 1 Fe at 1.93 Å
O ×2 at 0.5059 0.5000 0.8065; neighbours 1 Li at 1.77 Å, 1 Co at 1.89 Å, 2 Fe at 1.93 Å
O ×4 at 0.2354 0.2725 0.3404; neighbours 1 Co at 1.89 Å, 1 Li at 1.90 Å, 1 Fe at 1.99 Å, 1 Nb at 2.09 Å
O ×2 at 0.6664 0.5000 0.1034; neighbours 1 Li at 1.89 Å, 1 Nb at 1.95 Å, 2 Co at 1.99 Å
O ×2 at 0.3350 0.5000 0.5840; neighbours 1 Nb at 1.90 Å, 1 Li at 1.96 Å, 2 Fe at 2.10 Å
O ×4 at 0.7529 0.2812 0.8406; neighbours 1 Co at 1.91 Å, 1 Li at 1.96 Å, 1 Fe at 2.01 Å, 1 Nb at 2.09 Å
O ×2 at 0.8300 0.5000 0.6055; neighbours 1 Co at 1.91 Å, 2 Fe at 1.95 Å, 1 Li at 1.96 Å
O ×4 at 0.9203 0.2504 0.0925; neighbours 1 Nb at 1.91 Å, 1 Li at 1.93 Å, 1 Co at 2.00 Å, 1 Fe at 2.10 Å
O ×2 at 0.9813 0.5000 0.8480; neighbours 1 Li at 1.88 Å, 2 Fe at 1.97 Å, 1 Nb at 2.08 Å
Volume 273.5 Å³ per formula unit, formation energy -5465 kJ/mol